Polymorphs of K2Ge2Se5 (computed, ±7 meV/atom)

A) P2_1/m, 282.1 Å³ per formula unit, energy above the lowest 1 meV/atom; a = 9.697 Å, b = 11.521 Å, c = 10.101 Å, β = 90.1 °
   K: 7 to 9 Se at 3.14–4.17 Å
   Ge: 4 Se at 2.27–2.38 Å
   Se: 1 to 2 Ge at 2.27–2.38 Å, 2 to 4 K at 3.14–4.17 Å
B) P2_1/c, 277.3 Å³ per formula unit, energy above the lowest 0 meV/atom; a = 9.961 Å, b = 9.672 Å, c = 23.090 Å, β = 94.1 °
   K: 7 to 9 Se at 3.19–4.14 Å
   Ge: 4 Se at 2.26–2.39 Å
   Se: 1 to 2 Ge at 2.26–2.39 Å, 2 to 4 K at 3.19–4.14 Å